Crystal structures (calculated, from a machine-learned potential, ±1.2 kcal/mol per atom)

BaAg
Space group Pnma (No. 62), 8 atoms in the conventional cell
Cell: a = 8.659 Å, b = 4.917 Å, c = 6.617 Å
Ba ×4 at 0.6812 0.2500 0.6328; neighbours 7 Ag at 3.45–3.64 Å, 10 Ba at 4.29–4.92 Å
Ag ×4 at 0.5339 0.2500 0.1174; neighbours 2 Ag at 2.97 Å, 7 Ba at 3.45–3.64 Å
Volume 70.4 Å³ per formula unit, formation energy -11 kcal/mol

---

Ba3Ag2
Space group R-3 (No. 148), 45 atoms in the conventional cell
Cell: a = 10.390 Å, c = 19.251 Å
Ba ×3 at 0.6667 0.3333 0.8333; neighbours 6 Ag at 3.53 Å, 8 Ba at 3.98–4.10 Å
Ba ×6 at 0.6667 0.3333 0.0400; neighbours 6 Ag at 3.39–3.50 Å, 10 Ba at 3.98–4.64 Å
Ba ×18 at 0.2585 0.0176 0.9060; neighbours 5 Ag at 3.48–4.10 Å, 11 Ba at 4.10–4.76 Å
Ag ×18 at 0.6003 0.0272 0.9376; neighbours 1 Ag at 3.04 Å, 8 Ba at 3.39–4.10 Å
Volume 200.0 Å³ per formula unit, formation energy -21 kcal/mol

---

BaAg2
Space group P6/mmm (No. 191), 3 atoms in the conventional cell
Cell: a = 4.849 Å, c = 4.253 Å
Ba ×1 at 0.0000 0.0000 0.5000; neighbours 12 Ag at 3.52 Å, 8 Ba at 4.25–4.85 Å
Ag ×2 at 0.3333 0.6667 0.0000; neighbours 3 Ag at 2.80 Å, 6 Ba at 3.52 Å
Volume 86.6 Å³ per formula unit, formation energy -17 kcal/mol